Median bond lengths in relaxed crystals (calculated, from a machine-learned potential)

| bond | neighbours | average length, median (Å) | average length, middle 80% (Å) | crystals | example |
| --- | --- | --- | --- | --- | --- |
| In(II)–Cl | 6 | 2.94 | 2.92–3.05 | 4 | CsInCl3 |

* * *

bond	neighbours	average length, median (Å)	average length, middle 80% (Å)	crystals	example
In–Cl	4	2.37	2.36–3.29	6	InH8C8N4Cl7
In–Cl	5	3.20	2.97–3.30	5	In2Ta3Cl9
In–Cl	6	2.51	2.48–3.09	76	Na2CuInCl6
In–Cl	8	3.27	3.26–3.28	6	In2Cl3

* * *

Crystal structures of Na3InCl6 (±7 meV/atom)

a) P-31c, 248.5 Å³ per formula unit, energy above the lowest 0 meV/atom; a = 6.833 Å, c = 12.289 Å
   Na (0.333, 0.667, 0.040): 6 Cl at 2.73–2.89 Å
   Na (0.000, 0.000, 0.750): 6 Cl at 2.78 Å
   In (0.333, 0.667, 0.750): 6 Cl at 2.51 Å
   Cl (0.364, 0.047, 0.129): 1 In at 2.51 Å, 3 Na at 2.73–2.89 Å

b) Fm-3m, 265.7 Å³ per formula unit, energy above the lowest 147 meV/atom; a = 10.205 Å
   Na (0.750, 0.250, 0.750): no near neighbours
   Na (0.000, 0.000, 0.000): 6 Cl at 2.63 Å
   In (0.000, 0.500, 0.000): 6 Cl at 2.48 Å
   Cl (0.743, 0.000, 0.000): 1 In at 2.48 Å, 1 Na at 2.63 Å

* * *

A2XInCl6, space group Fm-3m: formation energy in kcal/mol (±0.7 kcal/mol per atom)

| A \ X | Cu | Ag | Au |
| --- | --- | --- | --- |
| K | -367 | -365 | -322 |
| Rb | -377 | -376 |  |
| Cs | -388 | -390 | -348 |

* * *

Crystal structures of K3InCl6 (±6 kJ/mol)

A) P2_1/c, 273.7 Å³ per formula unit, energy above the lowest 0.0 kJ/mol; a = 12.676 Å, b = 7.556 Å, c = 12.047 Å, β = 108.4 °
   K: 8 to 9 Cl at 2.98–3.77 Å
   In: 6 Cl at 2.46–2.56 Å
   Cl: 1 In at 2.46–2.56 Å, 4 to 5 K at 2.98–3.77 Å
B) Fm-3m, 306.5 Å³ per formula unit, energy above the lowest 84.3 kJ/mol; a = 10.703 Å
   K: 6 to 12 Cl at 2.87–3.79 Å
   In: 6 Cl at 2.48 Å
   Cl: 1 In at 2.48 Å, 5 K at 2.87–3.79 Å

* * *

Relaxed crystal structure (±0.7 kcal/mol per atom)

### K2CuInCl6
Space group Fm-3m (No. 225), 40 atoms in the conventional cell
Cell: a = 9.968 Å
K ×8 at 0.2500 0.2500 0.7500; neighbours 12 Cl at 3.52 Å
In ×4 at 0.0000 0.5000 0.5000; neighbours 6 Cl at 2.49 Å
Cu ×4 at 0.0000 0.0000 0.5000; neighbours 6 Cl at 2.49 Å
Cl ×24 at 0.2499 0.5000 0.5000; neighbours 1 In at 2.49 Å, 1 Cu at 2.49 Å, 4 K at 3.52 Å
Volume 247.6 Å³ per formula unit, formation energy −367 kcal/mol